Crystal structures (computed, machine-learned potential, ±0.7 kcal/mol per atom)

### Li7Mn5O12
Space group P-1 (No. 2), 24 atoms in the conventional cell
Cell: a = 5.204 Å, b = 5.910 Å, c = 7.477 Å, α = 98.03 °, β = 98.04 °, γ = 110.92 °
Li ×2 at 0.9874 0.9077 0.1574; neighbours 6 O at 2.03–2.18 Å
Li ×2 at 0.0260 0.3988 0.1500; neighbours 5 O at 1.97–2.14 Å
Li ×2 at 0.0075 0.7435 0.4978; neighbours 6 O at 1.98–2.44 Å
Li ×1 at 0.5000 0.5000 0.0000; neighbours 6 O at 1.99–2.23 Å
Mn ×2 at 0.4989 0.3359 0.3275; neighbours 6 O at 1.84–2.24 Å
Mn ×1 at 0.5000 0.0000 0.0000; neighbours 6 O at 1.93–2.18 Å, 2 Mn at 2.79 Å
Mn ×2 at 0.4958 0.8310 0.3307; neighbours 6 O at 1.87–1.99 Å, 1 Mn at 2.79 Å
O ×2 at 0.7350 0.2719 0.9055; neighbours 2 Mn at 1.87–1.93 Å, 4 Li at 2.04–2.23 Å
O ×2 at 0.7362 0.4350 0.5767; neighbours 3 Mn at 1.90–2.24 Å, 3 Li at 2.06–2.13 Å
O ×2 at 0.7333 0.7833 0.9026; neighbours 2 Mn at 1.84–2.18 Å, 4 Li at 1.97–2.04 Å
O ×2 at 0.7095 0.9616 0.5818; neighbours 3 Mn at 1.94–1.99 Å, 3 Li at 2.06–2.44 Å
O ×2 at 0.7336 0.1054 0.2449; neighbours 3 Mn at 1.91–2.21 Å, 3 Li at 2.06–2.16 Å
O ×2 at 0.7115 0.6475 0.2717; neighbours 2 Mn at 1.87–1.92 Å, 3 Li at 1.98–2.07 Å
Volume 208.2 Å³ per formula unit, formation energy -1203 kcal/mol

### LiMn5O10
Space group P-1 (No. 2), 32 atoms in the conventional cell
Cell: a = 4.908 Å, b = 7.503 Å, c = 9.931 Å, α = 74.52 °, β = 83.05 °, γ = 71.47 °
Li ×2 at 0.5192 0.5602 0.7982; neighbours 4 O at 1.92–2.08 Å
Mn ×2 at 0.8965 0.6843 0.5038; neighbours 6 O at 1.79–2.09 Å, 2 Mn at 2.64–2.78 Å
Mn ×2 at 0.0014 0.0029 0.7473; neighbours 6 O at 1.89–2.24 Å
Mn ×2 at 0.8967 0.6868 0.0044; neighbours 6 O at 1.81–2.05 Å, 2 Mn at 2.68–2.78 Å
Mn ×2 at 0.3135 0.8910 0.9979; neighbours 6 O at 1.79–2.02 Å, 1 Mn at 2.78 Å
Mn ×2 at 0.3141 0.8900 0.4979; neighbours 6 O at 1.79–2.02 Å, 1 Mn at 2.78 Å
O ×2 at 0.9716 0.8697 0.6096; neighbours 4 Mn at 1.92–2.09 Å
O ×2 at 0.8715 0.5367 0.8938; neighbours 2 Mn at 1.81 Å, 1 Li at 2.01 Å
O ×2 at 0.6477 0.9355 0.8966; neighbours 4 Mn at 1.89–2.24 Å
O ×2 at 0.9716 0.8685 0.1081; neighbours 4 Mn at 1.92–2.05 Å
O ×2 at 0.8791 0.5363 0.3928; neighbours 2 Mn at 1.79 Å
O ×2 at 0.6454 0.9369 0.3957; neighbours 4 Mn at 1.89–2.19 Å
O ×2 at 0.7958 0.2274 0.6193; neighbours 3 Mn at 1.85–1.99 Å
O ×2 at 0.5553 0.6814 0.6035; neighbours 2 Mn at 1.79–1.84 Å, 1 Li at 1.92 Å
O ×2 at 0.7902 0.2294 0.1205; neighbours 3 Mn at 1.86–2.01 Å, 1 Li at 2.08 Å
O ×2 at 0.5566 0.6800 0.1018; neighbours 2 Mn at 1.79–1.83 Å, 1 Li at 1.94 Å
Volume 167.0 Å³ per formula unit, formation energy -687 kcal/mol

### Li7Mn5O12
Space group P-1 (No. 2), 48 atoms in the conventional cell
Cell: a = 6.771 Å, b = 7.475 Å, c = 9.581 Å, α = 72.85 °, β = 75.98 °, γ = 64.63 °
Li ×1 at 0.5000 0.0000 0.5000; neighbours 6 O at 2.04–2.17 Å
Li ×1 at 0.0000 0.5000 0.0000; neighbours 6 O at 2.01–2.15 Å
Li ×2 at 0.6100 0.3786 0.1233; neighbours 6 O at 1.99–2.47 Å
Li ×2 at 0.1130 0.8752 0.6203; neighbours 5 O at 2.00–2.13 Å
Li ×2 at 0.2948 0.0460 0.7774; neighbours 6 O at 2.01–2.24 Å
Li ×2 at 0.8069 0.5353 0.2920; neighbours 6 O at 1.99–2.47 Å
Li ×2 at 0.4639 0.2117 0.9612; neighbours 6 O at 2.06–2.42 Å
Li ×2 at 0.9394 0.7226 0.4537; neighbours 6 O at 2.02–2.27 Å
Mn ×2 at 0.7499 0.7507 0.7503; neighbours 6 O at 1.90–1.94 Å, 2 Mn at 2.80–2.82 Å
Mn ×2 at 0.0820 0.0863 0.0842; neighbours 6 O at 1.89–2.21 Å
Mn ×2 at 0.5918 0.5858 0.5808; neighbours 6 O at 1.85–2.21 Å
Mn ×2 at 0.3404 0.8336 0.3364; neighbours 6 O at 1.91–2.27 Å, 1 Mn at 2.80 Å
Mn ×2 at 0.8428 0.3314 0.8365; neighbours 6 O at 1.88–2.01 Å, 1 Mn at 2.82 Å
O ×2 at 0.4798 0.7931 0.6912; neighbours 2 Mn at 1.91 Å, 3 Li at 1.99–2.05 Å
O ×2 at 0.9749 0.2936 0.1904; neighbours 2 Mn at 1.89–1.94 Å, 4 Li at 2.00–2.47 Å
O ×2 at 0.1027 0.4798 0.3363; neighbours 3 Mn at 1.90–2.20 Å, 3 Li at 1.99–2.17 Å
O ×2 at 0.6047 0.9764 0.8422; neighbours 3 Mn at 1.90–2.21 Å, 3 Li at 2.08–2.14 Å
O ×2 at 0.2767 0.6493 0.5094; neighbours 3 Mn at 1.91–2.21 Å, 3 Li at 2.02–2.27 Å
O ×2 at 0.7742 0.1507 0.0053; neighbours 3 Mn at 1.88–2.20 Å, 3 Li at 2.07–2.24 Å
O ×2 at 0.1947 0.0639 0.4237; neighbours 2 Mn at 1.90 Å, 4 Li at 2.02–2.17 Å
O ×2 at 0.6983 0.5591 0.9251; neighbours 2 Mn at 1.90–1.93 Å, 4 Li at 2.06–2.15 Å
O ×2 at 0.3530 0.2450 0.5957; neighbours 2 Mn at 1.85–2.11 Å, 4 Li at 2.00–2.04 Å
O ×2 at 0.8862 0.7334 0.1008; neighbours 2 Mn at 1.89–1.91 Å, 4 Li at 2.01–2.42 Å
O ×2 at 0.0238 0.8933 0.2574; neighbours 3 Mn at 1.91–2.27 Å, 3 Li at 2.04–2.13 Å
O ×2 at 0.5608 0.3868 0.7670; neighbours 3 Mn at 1.96–2.01 Å, 3 Li at 2.07–2.47 Å
Volume 207.4 Å³ per formula unit, formation energy -1206 kcal/mol

Polymorphs of Li3Mn4O8 (±10 kJ/mol)

a) P-1, 152.2 Å³ per formula unit, relative energy 169.3 kJ/mol; a = 5.605 Å, b = 9.743 Å, c = 11.158 Å, α = 92.0 °, β = 90.1 °, γ = 91.1 °
   Li: 3 to 5 O at 1.79–2.37 Å
   Mn: 5 to 6 O at 1.85–2.47 Å, 1 to 2 Mn at 2.77–2.82 Å
   O: 0 to 3 Li at 1.79–2.37 Å, 2 to 3 Mn at 1.85–2.47 Å

b) P2_1/c, 150.1 Å³ per formula unit, relative energy 94.0 kJ/mol; a = 7.991 Å, b = 5.652 Å, c = 15.056 Å, β = 118.0 °
   Li: 4 to 5 O at 1.88–2.30 Å
   Mn: 5 to 6 O at 1.87–2.22 Å, 1 Mn at 2.82 Å
   O: 2 to 3 Mn at 1.87–2.22 Å, 0 to 3 Li at 1.88–2.30 Å

c) C2/c, 144.7 Å³ per formula unit, relative energy 41.3 kJ/mol; a = 9.853 Å, b = 5.776 Å, c = 10.666 Å, β = 107.5 °
   Li: 4 to 6 O at 1.88–2.09 Å
   Mn: 6 O at 1.90–2.17 Å
   O: 1 to 2 Li at 1.88–2.09 Å, 3 Mn at 1.90–2.17 Å

d) C2/m, 141.6 Å³ per formula unit, relative energy 4.3 kJ/mol; a = 10.433 Å, b = 5.687 Å, c = 5.664 Å, β = 122.6 °
   Li: 6 O at 2.09–2.18 Å
   Mn: 6 O at 1.89–2.24 Å
   O: 3 Mn at 1.89–2.24 Å, 2 to 3 Li at 2.09–2.18 Å

e) P-1, 136.9 Å³ per formula unit, relative energy 64.9 kJ/mol; a = 5.579 Å, b = 5.616 Å, c = 5.768 Å, α = 71.4 °, β = 61.1 °, γ = 60.5 °
   Li: 6 O at 1.95–2.22 Å
   Mn: 5 to 6 O at 1.88–2.12 Å, 0 to 2 Mn at 2.79 Å
   O: 2 to 3 Mn at 1.88–2.12 Å, 2 to 3 Li at 1.95–2.22 Å

f) C2/m, 142.2 Å³ per formula unit, relative energy 0.0 kJ/mol; a = 10.373 Å, b = 5.630 Å, c = 5.804 Å, β = 123.0 °
   Li: 6 O at 2.12–2.14 Å
   Mn: 6 O at 1.89–2.24 Å, 2 Mn at 2.81 Å
   O: 3 Mn at 1.89–2.24 Å, 2 to 3 Li at 2.12–2.14 Å

g) C2/m, 145.1 Å³ per formula unit, relative energy 37.7 kJ/mol; a = 10.087 Å, b = 5.657 Å, c = 6.071 Å, β = 123.1 °
   Li: 4 to 6 O at 1.87–2.16 Å
   Mn: 6 O at 1.89–2.18 Å
   O: 3 Mn at 1.89–2.18 Å, 1 to 2 Li at 1.87–2.16 Å

h) C2/m, 138.1 Å³ per formula unit, relative energy 51.5 kJ/mol; a = 10.148 Å, b = 5.569 Å, c = 9.809 Å, β = 95.0 °
   Li: 6 O at 1.95–2.22 Å
   Mn: 5 to 6 O at 1.88–2.56 Å, 0 to 2 Mn at 2.78 Å
   O: 2 to 3 Mn at 1.88–2.56 Å, 2 to 3 Li at 1.95–2.22 Å

Polymorphs of LiMn7O12 (±13 kJ/mol)

A) I4_1/acd, 199.9 Å³ per formula unit, energy above the lowest 0.0 kJ/mol; a = 9.436 Å, c = 17.955 Å
   Li: 4 O at 1.87 Å
   Mn: 6 to 8 O at 1.84–2.63 Å
   O: 0 to 1 Li at 1.87 Å, 3 to 4 Mn at 1.84–2.63 Å

B) C2, 213.1 Å³ per formula unit, energy above the lowest 66.8 kJ/mol; a = 5.132 Å, b = 8.739 Å, c = 9.714 Å, β = 102.0 °
   Li: 6 O at 2.01–2.15 Å
   Mn: 6 O at 1.84–2.51 Å, 0 to 3 Mn at 2.80 Å
   O: 3 to 4 Mn at 1.84–2.51 Å, 0 to 1 Li at 2.01–2.15 Å

C) P1, 190.8 Å³ per formula unit, energy above the lowest 1.8 kJ/mol; a = 6.277 Å, b = 6.287 Å, c = 10.261 Å, α = 90.0 °, β = 90.1 °, γ = 109.5 °
   Li: 3 O at 2.15–2.23 Å
   Mn: 6 to 8 O at 1.91–2.70 Å
   O: 3 to 4 Mn at 1.91–2.70 Å, 0 to 1 Li at 2.15–2.23 Å

D) Im-3, 190.5 Å³ per formula unit, energy above the lowest 6.4 kJ/mol; a = 7.249 Å
   Mn: 6 to 8 O at 1.91–2.67 Å
   O: 4 Mn at 1.91–2.67 Å

Polymorphs of Li2MnO2 (±0.8 kcal/mol)

a) P-3m1, 45.3 Å³ per formula unit, energy above the lowest 0.0 kcal/mol
   Li: 4 O at 1.94–2.00 Å
   Mn: 6 O at 2.24 Å
   O: 4 Li at 1.94–2.00 Å, 3 Mn at 2.24 Å
b) Immm, 52.7 Å³ per formula unit, energy above the lowest 8.5 kcal/mol
   Li: 4 O at 1.94–1.97 Å
   Mn: 4 O at 2.08 Å
   O: 4 Li at 1.94–1.97 Å, 2 Mn at 2.08 Å